Crystal structures (computed, ±0.05 eV per atom)

WP2O8
Space group C2/m (No. 12), 44 atoms in the conventional cell
Cell: a = 15.594 Å, b = 5.138 Å, c = 6.886 Å, β = 102.39 °
P ×4 at 0.3389 0.0000 0.8860; neighbours 4 O at 1.48–1.56 Å
P ×4 at 0.3360 0.0000 0.4538; neighbours 4 O at 1.46–1.58 Å
W ×4 at 0.1023 0.0000 0.7945; neighbours 6 O at 1.69–2.13 Å
O ×8 at 0.3868 0.2352 0.3920; neighbours 1 P at 1.55 Å, 1 W at 1.90 Å
O ×4 at 0.1284 0.5000 0.3127; neighbours 2 P at 1.56–1.58 Å
O ×8 at 0.3829 0.2381 0.9978; neighbours 1 P at 1.53 Å, 1 W at 1.94 Å
O ×4 at 0.2411 0.0000 0.3820; neighbours 1 P at 1.46 Å
O ×4 at 0.4917 0.5000 0.7481; neighbours 1 W at 1.69 Å
O ×4 at 0.2577 0.5000 0.1412; neighbours 1 P at 1.48 Å, 1 W at 2.13 Å
Volume 134.7 Å³ per formula unit, formation energy -25.32 eV per formula unit

---

Ca3SnF6
Space group Cmmm (No. 65), 20 atoms in the conventional cell
Cell: a = 8.518 Å, b = 10.588 Å, c = 3.597 Å
Ca ×4 at 0.7500 0.7500 0.0000; neighbours 6 F at 2.25–2.42 Å
Ca ×2 at 0.5000 0.0000 0.5000; neighbours 8 F at 2.34 Å
Sn ×2 at 0.0000 0.0000 0.5000; neighbours 4 F at 2.63 Å
F ×8 at 0.7309 0.1226 0.5000; neighbours 3 Ca at 2.25–2.36 Å, 1 Sn at 2.63 Å
F ×4 at 0.5000 0.8581 0.0000; neighbours 4 Ca at 2.34–2.42 Å
Volume 162.2 Å³ per formula unit, formation energy -34.67 eV per formula unit

---

GaB6O6
Space group P1 (No. 1), 13 atoms in the conventional cell
Cell: a = 3.900 Å, b = 4.933 Å, c = 7.954 Å, α = 85.28 °, β = 79.33 °, γ = 66.92 °
Ga ×1 at 0.0615 0.2049 0.6949; neighbours 3 O at 1.86–1.92 Å
B ×1 at 0.2325 0.2537 0.3269; neighbours 3 O at 1.30–1.51 Å
B ×1 at 0.7660 0.7502 0.6484; neighbours 2 O at 1.24–1.26 Å
B ×1 at 0.8696 0.8349 0.0300; neighbours 1 O at 1.34 Å, 2 B at 1.76–1.85 Å
B ×1 at 0.2141 0.1543 0.9388; neighbours 1 O at 1.46 Å, 2 B at 1.72–1.85 Å
B ×1 at 0.8636 0.1612 0.1326; neighbours 2 O at 1.39–1.57 Å, 2 B at 1.85 Å
B ×1 at 0.1788 0.4624 0.0396; neighbours 1 O at 1.50 Å, 2 B at 1.72–1.76 Å
O ×1 at 0.0097 0.1267 0.2837; neighbours 2 B at 1.36–1.39 Å
O ×1 at 0.9037 0.9393 0.6106; neighbours 1 B at 1.24 Å, 1 Ga at 1.86 Å
O ×1 at 0.4330 0.3623 0.1712; neighbours 3 B at 1.50–1.57 Å
O ×1 at 0.6227 0.5593 0.6834; neighbours 1 B at 1.26 Å, 1 Ga at 1.92 Å
O ×1 at 0.5567 0.9007 0.9615; neighbours 2 B at 1.34–1.46 Å
O ×1 at 0.2882 0.2900 0.4786; neighbours 1 B at 1.30 Å, 1 Ga at 1.88 Å
Volume 138.4 Å³ per formula unit, formation energy -19.02 eV per formula unit

---

Ba3CuSb2O9
Space group Cc (No. 9), 60 atoms in the conventional cell
Cell: a = 5.779 Å, b = 9.954 Å, c = 14.341 Å, β = 91.69 °
Ba ×4 at 0.4956 0.8405 0.0903; neighbours 12 O at 2.64–3.02 Å
Ba ×4 at 0.5009 0.8293 0.3951; neighbours 12 O at 2.75–3.42 Å
Ba ×4 at 0.0060 0.0033 0.2598; neighbours 12 O at 2.82–3.13 Å
Cu ×4 at 0.5006 0.1628 0.3537; neighbours 5 O at 1.96–2.14 Å
Sb ×4 at 0.9922 0.0076 0.0027; neighbours 6 O at 1.91–2.05 Å
Sb ×4 at 0.5055 0.1745 0.1656; neighbours 6 O at 1.93–2.04 Å
O ×4 at 0.4782 0.6609 0.5845; neighbours 2 Sb at 2.01–2.05 Å, 4 Ba at 2.79–3.20 Å
O ×4 at 0.2299 0.0877 0.0962; neighbours 2 Sb at 2.04 Å, 4 Ba at 2.84–3.42 Å
O ×4 at 0.7300 0.0869 0.0781; neighbours 2 Sb at 2.03–2.04 Å, 4 Ba at 2.81–3.13 Å
O ×4 at 0.5156 0.9798 0.7508; neighbours 1 Sb at 1.96 Å, 1 Cu at 2.05 Å, 4 Ba at 2.81–2.96 Å
O ×4 at 0.2621 0.7554 0.2345; neighbours 1 Sb at 1.93 Å, 4 Ba at 2.64–2.91 Å
O ×4 at 0.2894 0.2494 0.2553; neighbours 1 Sb at 1.97 Å, 1 Cu at 2.03 Å, 4 Ba at 2.76–3.01 Å
O ×4 at 0.5007 0.3270 0.4317; neighbours 1 Sb at 1.94 Å, 1 Cu at 1.98 Å, 4 Ba at 2.82–3.03 Å
O ×4 at 0.7578 0.9265 0.9213; neighbours 1 Sb at 1.94 Å, 1 Cu at 1.96 Å, 4 Ba at 2.85–3.02 Å
O ×4 at 0.2355 0.9291 0.9334; neighbours 1 Sb at 1.91 Å, 1 Cu at 2.14 Å, 4 Ba at 2.81–2.95 Å
Volume 206.1 Å³ per formula unit, formation energy -34.30 eV per formula unit

---

Ba2CuS2Br2
Space group I4/mmm (No. 139), 14 atoms in the conventional cell
Cell: a = 4.973 Å, c = 15.386 Å
Ba ×4 at 0.5000 0.5000 0.1490; neighbours 5 S at 2.99–3.52 Å, 4 Br at 3.38 Å
Cu ×2 at 0.0000 0.0000 0.0000; neighbours 2 S at 2.41 Å, 4 Br at 2.49 Å
S ×4 at 0.5000 0.5000 0.3434; neighbours 1 Cu at 2.41 Å, 5 Ba at 2.99–3.52 Å
Br ×4 at 0.5000 0.0000 0.0000; neighbours 2 Cu at 2.49 Å, 4 Ba at 3.38 Å
Volume 190.3 Å³ per formula unit, formation energy -11.16 eV per formula unit
Same arrangement of atoms: Ba2CuS2Cl2, Sr2NbN2O2, Sr2CuS2Cl2

---

Mg6Cu16Si7
Space group Fm-3m (No. 225), 116 atoms in the conventional cell
Cell: a = 11.637 Å
Mg ×24 at 0.0000 0.2941 0.5000; neighbours 8 Cu at 2.79–2.83 Å, 4 Si at 2.95 Å, 4 Mg at 3.39 Å
Cu ×32 at 0.1200 0.1200 0.6200; neighbours 4 Si at 2.42–2.56 Å, 6 Cu at 2.60–2.79 Å, 3 Mg at 2.83 Å
Cu ×32 at 0.3329 0.3329 0.8329; neighbours 3 Si at 2.38 Å, 6 Cu at 2.60–2.73 Å, 3 Mg at 2.79 Å
Si ×4 at 0.0000 0.5000 0.0000; neighbours 8 Cu at 2.42 Å
Si ×24 at 0.7500 0.5000 0.7500; neighbours 8 Cu at 2.38–2.56 Å, 4 Mg at 2.95 Å
Volume 394.0 Å³ per formula unit, formation energy -5.00 eV per formula unit
Same arrangement of atoms: Mg6Ni16Ge7, Mn6Ni16Si7, Na6Au7Cd16

---

NaBa3Y3Si6O20
Space group Ama2 (No. 40), 132 atoms in the conventional cell
Cell: a = 14.625 Å, b = 23.608 Å, c = 5.485 Å
Ba ×4 at 0.2500 0.4194 0.4308; neighbours 9 O at 2.62–3.57 Å
Ba ×8 at 0.6135 0.2434 0.9289; neighbours 9 O at 2.61–3.24 Å
Na ×4 at 0.7500 0.3883 0.8616; neighbours 6 O at 2.34–2.74 Å
Y ×8 at 0.4690 0.3905 0.0060; neighbours 7 O at 2.22–2.49 Å
Y ×4 at 0.5000 0.0000 0.0043; neighbours 8 O at 2.23–2.65 Å
Si ×4 at 0.2500 0.3211 0.9607; neighbours 4 O at 1.60–1.69 Å
Si ×8 at 0.5564 0.3505 0.4661; neighbours 4 O at 1.60–1.65 Å
Si ×8 at 0.6385 0.4998 0.9408; neighbours 4 O at 1.60–1.66 Å
Si ×4 at 0.7500 0.3106 0.4115; neighbours 4 O at 1.58–1.65 Å
O ×8 at 0.5349 0.4134 0.3714; neighbours 1 Si at 1.60 Å, 2 Y at 2.23–2.29 Å
O ×8 at 0.5308 0.3121 0.2305; neighbours 1 Si at 1.62 Å, 1 Y at 2.40 Å, 2 Ba at 2.61–2.71 Å
O ×4 at 0.7500 0.4870 0.9411; neighbours 2 Si at 1.66 Å, 1 Na at 2.37 Å, 2 Ba at 3.48–3.57 Å
O ×8 at 0.6645 0.3426 0.5433; neighbours 2 Si at 1.63–1.65 Å, 1 Na at 2.40 Å, 1 Ba at 3.24 Å
O ×4 at 0.2500 0.2523 0.0418; neighbours 2 Si at 1.65–1.69 Å, 2 Ba at 2.92 Å
O ×8 at 0.6071 0.0264 0.6987; neighbours 1 Si at 1.61 Å, 2 Y at 2.38–2.49 Å, 1 Ba at 2.76 Å
O ×8 at 0.4987 0.3296 0.6999; neighbours 1 Si at 1.61 Å, 1 Y at 2.25 Å, 2 Ba at 2.81–2.92 Å
O ×8 at 0.3386 0.3470 0.0989; neighbours 1 Si at 1.62 Å, 1 Y at 2.22 Å, 2 Ba at 2.81–2.88 Å
O ×8 at 0.3867 0.4517 0.7389; neighbours 1 Si at 1.64 Å, 2 Y at 2.38 Å, 1 Ba at 2.73 Å
O ×4 at 0.2500 0.3231 0.6690; neighbours 1 Si at 1.60 Å, 3 Ba at 2.62–2.86 Å
O ×8 at 0.5852 0.4439 0.8546; neighbours 1 Si at 1.60 Å, 2 Y at 2.27–2.65 Å, 1 Na at 2.74 Å
O ×4 at 0.7500 0.3102 0.1239; neighbours 1 Si at 1.58 Å, 1 Na at 2.34 Å, 2 Ba at 2.76 Å
Volume 473.4 Å³ per formula unit, formation energy -115.03 eV per formula unit

---

Na14Mg2Zr6Si9S3O48
Space group P1 (No. 1), 246 atoms in the conventional cell
Cell: a = 9.076 Å, b = 15.708 Å, c = 22.144 Å, α = 89.96 °, β = 89.87 °, γ = 89.93 °
Na: neighbours 5 to 9 O at 2.27–3.05 Å
Mg: neighbours 5 to 6 O at 1.94–2.48 Å
Zr: neighbours 6 O at 1.93–2.44 Å
Si: neighbours 4 O at 1.58–1.67 Å
S: neighbours 4 O at 1.45–1.50 Å
O: neighbours 0 to 1 Si at 1.58–1.67 Å, 0 to 1 Zr at 1.93–2.44 Å, 0 to 4 Na at 2.27–3.05 Å, 0 to 1 S at 1.45–1.50 Å, 0 to 1 Mg at 1.94–2.48 Å
Volume 1052.3 Å³ per formula unit, formation energy -232.36 eV per formula unit